## Crystal structures (calculated, ±1.2 kcal/mol per atom)

LiMn2F5
Space group Pnma (No. 62), 32 atoms in the conventional cell
Cell: a = 8.505 Å, b = 6.633 Å, c = 7.822 Å
Li ×4 at 0.3158 0.2500 0.6678; neighbours 4 F at 1.76–1.87 Å
Mn ×4 at 0.0000 0.5000 0.5000; neighbours 6 F at 2.07–2.16 Å
Mn ×4 at 0.3272 0.7500 0.5981; neighbours 5 F at 1.93–2.31 Å
F ×4 at 0.4951 0.2500 0.5552; neighbours 1 Li at 1.76 Å, 1 Mn at 1.93 Å
F ×8 at 0.2057 0.0137 0.6409; neighbours 1 Li at 1.84 Å, 2 Mn at 2.06 Å
F ×4 at 0.8728 0.2500 0.6014; neighbours 1 Li at 1.87 Å, 3 Mn at 2.13–2.31 Å
F ×4 at 0.9208 0.7500 0.6541; neighbours 3 Mn at 2.10–2.16 Å
Volume 110.3 Å³ per formula unit, formation energy −545 kcal/mol

Zr4Fe4Si7
Space group I4/mmm (No. 139), 60 atoms in the conventional cell
Cell: a = 13.020 Å, c = 5.036 Å
Zr ×8 at 0.0000 0.1963 0.5000; neighbours 7 Si at 2.73–2.85 Å, 4 Fe at 3.07 Å, 6 Zr at 3.18–3.61 Å
Zr ×8 at 0.8621 0.8621 0.0000; neighbours 7 Si at 2.75–2.84 Å, 4 Fe at 3.06 Å, 6 Zr at 3.18–3.59 Å
Fe ×16 at 0.1479 0.3521 0.7500; neighbours 6 Si at 2.38–2.42 Å, 2 Fe at 2.52 Å, 4 Zr at 3.06 Å
Si ×4 at 0.5000 0.5000 0.2490; neighbours 2 Si at 2.51–2.53 Å, 8 Zr at 2.84 Å
Si ×8 at 0.0000 0.5906 0.5000; neighbours 1 Si at 2.36 Å, 4 Fe at 2.42 Å, 1 Zr at 2.77 Å
Si ×8 at 0.0000 0.7021 0.0000; neighbours 4 Fe at 2.41 Å, 4 Zr at 2.75–2.84 Å
Si ×8 at 0.7095 0.7095 0.0000; neighbours 4 Fe at 2.38 Å, 5 Zr at 2.73–2.84 Å
Volume 213.4 Å³ per formula unit, formation energy −249 kcal/mol
Same arrangement of atoms: Sc4Co4Ge7, Hf4Fe4Ge7, Hf4Co4Si7, Nb4Co4Si7

MgHoAu2
Space group Fm-3m (No. 225), 16 atoms in the conventional cell
Cell: a = 6.822 Å
Ho ×4 at 0.0000 0.5000 0.0000; neighbours 8 Au at 2.95 Å, 6 Mg at 3.41 Å
Mg ×4 at 0.5000 0.5000 0.0000; neighbours 8 Au at 2.95 Å, 6 Ho at 3.41 Å
Au ×8 at 0.7500 0.2500 0.7500; neighbours 4 Ho at 2.95 Å, 4 Mg at 2.95 Å
Volume 79.4 Å³ per formula unit, formation energy −68 kcal/mol
Same arrangement of atoms: SmLuHg2, DyYCd2, ErScZn2, SrEuHg2

Co6O7F5
Space group C2 (No. 5), 36 atoms in the conventional cell
Cell: a = 8.686 Å, b = 6.032 Å, c = 6.981 Å, β = 112.37 °
Co ×4 at 0.6832 0.0042 0.1609; neighbours 4 O at 1.81–1.91 Å, 2 F at 1.98 Å
Co ×4 at 0.6641 0.0033 0.6816; neighbours 3 O at 1.83–1.86 Å, 3 F at 2.01–2.03 Å
Co ×2 at 0.5000 0.5030 0.5000; neighbours 2 F at 1.84 Å, 4 O at 1.87–1.89 Å
Co ×2 at 0.5000 0.4770 0.0000; neighbours 3 O at 1.76–1.88 Å, 3 F at 1.94–2.01 Å
O ×4 at 0.6606 0.3058 0.6692; neighbours 3 Co at 1.83–1.87 Å
O ×4 at 0.2246 0.9987 0.0324; neighbours 3 Co at 1.81–1.88 Å
O ×4 at 0.6634 0.7005 0.6699; neighbours 3 Co at 1.83–1.89 Å
O ×2 at 0.5000 0.1858 0.0000; neighbours 3 Co at 1.76–1.91 Å
F ×4 at 0.5793 0.9986 0.3693; neighbours 3 Co at 1.98–2.02 Å
F ×4 at 0.9009 0.0066 0.6904; neighbours 3 Co at 1.84–2.03 Å
F ×2 at 0.5000 0.7987 0.0000; neighbours 3 Co at 1.94–1.99 Å
Volume 169.1 Å³ per formula unit, formation energy −592 kcal/mol

Li2VSi3O8
Space group P4_332 (No. 212), 56 atoms in the conventional cell
Cell: a = 7.894 Å
Li ×8 at 0.5088 0.5088 0.5088; neighbours 4 O at 1.89–1.96 Å
V ×4 at 0.6250 0.3750 0.8750; neighbours 6 O at 2.11 Å
Si ×12 at 0.6104 0.6396 0.1250; neighbours 6 O at 1.75–1.83 Å
O ×24 at 0.5814 0.6374 0.9012; neighbours 2 Si at 1.75–1.78 Å, 1 Li at 1.96 Å, 1 V at 2.11 Å
O ×8 at 0.6209 0.1209 0.3791; neighbours 3 Si at 1.83 Å, 1 Li at 1.89 Å
Volume 123.0 Å³ per formula unit, formation energy −912 kcal/mol
Same arrangement of atoms: Li2Mn3FeO8, Li2MnTi3O8, Li2NiFe3O8, Li2NiMn3O8

Mg3Si2
Space group P2_1/c (No. 14), 20 atoms in the conventional cell
Cell: a = 5.142 Å, b = 5.620 Å, c = 13.176 Å, β = 97.70 °
Mg ×4 at 0.6387 0.1467 0.7416; neighbours 5 Si at 2.72–2.86 Å, 7 Mg at 3.04–3.45 Å
Mg ×4 at 0.1671 0.1135 0.8757; neighbours 5 Si at 2.71–3.04 Å, 6 Mg at 3.04–3.39 Å
Mg ×4 at 0.7428 0.3351 0.9930; neighbours 5 Si at 2.68–3.08 Å, 7 Mg at 3.06–3.45 Å
Si ×4 at 0.6764 0.8554 0.9203; neighbours 1 Si at 2.44 Å, 8 Mg at 2.71–3.08 Å
Si ×4 at 0.9012 0.5545 0.8310; neighbours 1 Si at 2.44 Å, 7 Mg at 2.68–2.86 Å
Volume 94.3 Å³ per formula unit, formation energy −4 kcal/mol

Li5V3P8O29
Space group P1 (No. 1), 90 atoms in the conventional cell
Cell: a = 9.514 Å, b = 9.555 Å, c = 13.951 Å, α = 88.83 °, β = 88.41 °, γ = 60.80 °
Li: neighbours 3 to 5 O at 1.81–2.44 Å
V: neighbours 6 O at 1.76–1.99 Å
P: neighbours 4 O at 1.45–1.61 Å
O: neighbours 1 to 2 P at 1.45–1.61 Å, 0 to 3 Li at 1.81–2.44 Å, 0 to 1 V at 1.76–1.99 Å
Volume 553.3 Å³ per formula unit, formation energy −2570 kcal/mol

NaMg6BO7
Space group Cm (No. 8), 30 atoms in the conventional cell
Cell: a = 5.967 Å, b = 6.037 Å, c = 8.652 Å, β = 92.04 °
Na ×2 at 0.4799 0.5000 0.9939; neighbours 5 O at 2.12–2.26 Å
Mg ×2 at 0.5051 0.5000 0.4928; neighbours 5 O at 2.05–2.13 Å
Mg ×2 at 0.0051 0.5000 0.5101; neighbours 6 O at 1.97–2.58 Å
Mg ×4 at 0.7630 0.2568 0.7540; neighbours 4 O at 2.12–2.34 Å
Mg ×4 at 0.2408 0.7411 0.2479; neighbours 6 O at 2.04–2.20 Å
B ×2 at 0.8802 0.5000 0.0596; neighbours 3 O at 1.35–1.46 Å
O ×2 at 0.4957 0.5000 0.2555; neighbours 5 Mg at 2.05–2.14 Å, 1 Na at 2.26 Å
O ×2 at 0.0205 0.5000 0.7374; neighbours 5 Mg at 1.97–2.13 Å
O ×2 at 0.9943 0.5000 0.2118; neighbours 1 B at 1.46 Å, 5 Mg at 2.09–2.58 Å
O ×4 at 0.8016 0.3028 0.0089; neighbours 1 B at 1.35 Å, 2 Na at 2.12–2.26 Å, 2 Mg at 2.14–2.23 Å
O ×4 at 0.7541 0.2491 0.4835; neighbours 6 Mg at 2.04–2.34 Å
Volume 155.7 Å³ per formula unit, formation energy −882 kcal/mol